Mg6YMo polymorphs (calculated, ±7 meV/atom)

a) Amm2, 176.5 Å³ per formula unit, relative energy 24 meV/atom; a = 5.060 Å, b = 6.107 Å, c = 11.424 Å
   Y (0.000, 0.000, 0.174): 2 Mo at 3.06 Å, 10 Mg at 3.15–3.24 Å
   Mg (0.000, 0.250, 0.424): 8 Mg at 3.05–3.23 Å, 2 Mo at 3.14–3.34 Å, 2 Y at 3.23 Å
   Mg (0.500, 0.735, 0.084): 8 Mg at 2.88–3.52 Å, 2 Mo at 3.05 Å, 2 Y at 3.17 Å
   Mg (0.500, 0.000, 0.338): 10 Mg at 3.07–3.32 Å, 2 Y at 3.15 Å
   Mg (0.500, 0.500, 0.310): 10 Mg at 2.96–3.52 Å, 2 Mo at 3.03 Å
   Mo (0.000, 0.500, 0.164): 10 Mg at 3.03–3.34 Å, 2 Y at 3.06 Å

b) Amm2, 175.9 Å³ per formula unit, relative energy 0 meV/atom; a = 5.001 Å, b = 6.243 Å, c = 11.269 Å
   Y (0.000, 0.500, 0.311): 2 Mo at 2.89 Å, 10 Mg at 3.04–3.40 Å
   Mg (0.000, 0.263, 0.075): 8 Mg at 2.96–3.32 Å, 2 Y at 3.04–3.40 Å, 2 Mo at 3.15 Å
   Mg (0.000, 0.000, 0.331): 10 Mg at 3.07–3.32 Å, 2 Y at 3.13 Å
   Mg (0.500, 0.751, 0.427): 8 Mg at 3.01–3.26 Å, 2 Mo at 3.17–3.27 Å, 2 Y at 3.23 Å
   Mg (0.500, 0.000, 0.173): 10 Mg at 3.07–3.26 Å, 2 Mo at 3.12 Å
   Mo (0.500, 0.500, 0.182): 2 Y at 2.89 Å, 10 Mg at 3.12–3.27 Å

---

Mg6YNbO8 polymorphs

A) P4/mmm, 172.3 Å³ per formula unit, relative energy 110 meV/atom; a = 4.404 Å, c = 8.886 Å
   Y: 6 O at 2.19–2.20 Å
   Mg: 6 O at 2.09–2.36 Å
   Nb: 6 O at 2.20–2.26 Å
   O: 0 to 2 Y at 2.19–2.20 Å, 4 to 6 Mg at 2.09–2.36 Å, 0 to 2 Nb at 2.20–2.26 Å
B) P4/mmm, 166.0 Å³ per formula unit, relative energy 0 meV/atom; a = 4.359 Å, c = 8.734 Å
   Y: 6 O at 2.18–2.31 Å
   Mg: 6 O at 2.03–2.30 Å
   Nb: 6 O at 2.18–2.34 Å
   O: 2 to 6 Mg at 2.03–2.30 Å, 0 to 2 Y at 2.18–2.31 Å, 0 to 2 Nb at 2.18–2.34 Å

---

Mg6YNi polymorphs

1) Amm2, 176.4 Å³ per formula unit, energy above the lowest 0 meV/atom; a = 4.882 Å, b = 5.883 Å, c = 12.283 Å
   Y (0.000, 0.000, 0.192): 2 Ni at 3.05 Å, 14 Mg at 3.12–4.02 Å
   Mg (0.000, 0.248, 0.440): 1 Ni at 2.72 Å, 8 Mg at 2.92–3.38 Å, 2 Y at 3.38–3.43 Å
   Mg (0.500, 0.744, 0.080): 6 Mg at 2.88–3.17 Å, 2 Ni at 2.89 Å, 2 Y at 3.18 Å
   Mg (0.500, 0.000, 0.350): 8 Mg at 3.03–3.17 Å, 2 Y at 3.12 Å
   Mg (0.500, 0.500, 0.292): 8 Mg at 2.98–3.38 Å, 2 Ni at 3.18 Å, 4 Y at 4.02 Å
   Ni (0.000, 0.500, 0.127): 8 Mg at 2.72–3.18 Å, 2 Y at 3.05 Å

2) Amm2, 174.0 Å³ per formula unit, energy above the lowest 0 meV/atom; a = 4.793 Å, b = 6.131 Å, c = 11.839 Å
   Y (0.500, 0.500, 0.299): 2 Ni at 3.02 Å, 14 Mg at 3.07–4.11 Å
   Mg (0.500, 0.254, 0.074): 7 Mg at 2.88–3.16 Å, 2 Ni at 2.95 Å, 2 Y at 3.07–3.60 Å
   Mg (0.500, 0.000, 0.347): 8 Mg at 3.04–3.08 Å, 2 Y at 3.12 Å
   Mg (0.000, 0.751, 0.438): 1 Ni at 2.86 Å, 8 Mg at 2.88–3.34 Å, 2 Y at 3.29 Å
   Mg (0.000, 0.000, 0.188): 10 Mg at 3.05–3.34 Å, 2 Ni at 3.11 Å, 4 Y at 4.11 Å
   Ni (0.000, 0.500, 0.143): 8 Mg at 2.86–3.11 Å, 2 Y at 3.02 Å

---

Mg6YSb polymorphs

A) Amm2, 189.5 Å³ per formula unit, energy above the lowest 0 meV/atom
   Y: 2 Sb at 3.09 Å, 10 Mg at 3.25–3.32 Å
   Mg: 8 Mg at 3.08–3.25 Å, 2 Sb at 3.24–3.33 Å, 2 Y at 3.25–3.32 Å
   Mg: 8 Mg at 3.04–3.44 Å, 2 Sb at 3.26 Å, 2 Y at 3.27 Å
   Mg: 10 Mg at 3.09–3.44 Å, 2 Y at 3.25 Å
   Mg: 10 Mg at 3.09–3.36 Å, 2 Sb at 3.23 Å
   Sb: 2 Y at 3.09 Å, 10 Mg at 3.23–3.33 Å

B) Amm2, 190.5 Å³ per formula unit, energy above the lowest 9 meV/atom
   Y: 2 Sb at 3.16 Å, 10 Mg at 3.27–3.36 Å
   Mg: 8 Mg at 3.03–3.50 Å, 2 Sb at 3.19 Å, 2 Y at 3.31–3.36 Å
   Mg: 10 Mg at 3.08–3.43 Å, 2 Y at 3.28 Å
   Mg: 8 Mg at 3.05–3.44 Å, 1 Sb at 3.06 Å, 2 Y at 3.27 Å
   Mg: 10 Mg at 3.08–3.44 Å, 2 Sb at 3.29 Å
   Sb: 8 Mg at 3.06–3.29 Å, 2 Y at 3.16 Å